# Relaxed crystal structures (calculated, machine-learned potential, ±0.03 eV/atom)

Na30Mg20Nb4Si9S27O144
Space group P1 (No. 1), 234 atoms in the conventional cell
Cell: a = 8.805 Å, b = 15.186 Å, c = 21.859 Å, α = 90.71 °, β = 90.19 °, γ = 90.03 °
Na: neighbours 5 to 8 O at 2.22–3.04 Å
Mg: neighbours 6 O at 1.90–2.40 Å
Nb: neighbours 6 O at 1.79–2.20 Å
Si: neighbours 4 O at 1.57–1.80 Å
S: neighbours 4 O at 1.43–1.52 Å
O: neighbours 0 to 1 Si at 1.57–1.80 Å, 0 to 1 Mg at 1.90–2.40 Å, 0 to 3 Na at 2.22–3.04 Å, 0 to 1 S at 1.43–1.52 Å, 0 to 1 Nb at 1.79–2.20 Å
Volume 2922.4 Å³ per formula unit, formation energy −2.315 eV/atom

Na30Mg4Nb20Si33S3O144
Space group P1 (No. 1), 234 atoms in the conventional cell
Cell: a = 8.892 Å, b = 15.393 Å, c = 22.044 Å, α = 90.20 °, β = 90.12 °, γ = 90.02 °
Na: neighbours 5 to 8 O at 2.20–3.05 Å
Mg: neighbours 6 O at 1.94–2.42 Å
Nb: neighbours 6 O at 1.82–2.32 Å
Si: neighbours 4 O at 1.56–1.70 Å
S: neighbours 4 O at 1.44–1.51 Å
O: neighbours 0 to 1 S at 1.44–1.51 Å, 0 to 1 Nb at 1.82–2.32 Å, 0 to 3 Na at 2.20–3.05 Å, 0 to 1 Si at 1.56–1.70 Å, 0 to 1 Mg at 1.94–2.42 Å
Volume 3017.1 Å³ per formula unit, formation energy −2.801 eV/atom

Na14Mg4Nb4Si9S3O48
Space group P1 (No. 1), 246 atoms in the conventional cell
Cell: a = 8.910 Å, b = 15.560 Å, c = 21.819 Å, α = 90.65 °, β = 90.42 °, γ = 90.07 °
Na: neighbours 6 to 9 O at 2.21–3.05 Å
Mg: neighbours 5 to 6 O at 1.89–2.56 Å
Nb: neighbours 6 O at 1.80–2.37 Å
Si: neighbours 4 O at 1.56–1.72 Å
S: neighbours 4 O at 1.44–1.53 Å
O: neighbours 0 to 1 Si at 1.56–1.72 Å, 0 to 1 Mg at 1.89–2.56 Å, 0 to 4 Na at 2.21–3.05 Å, 0 to 1 Nb at 1.80–2.37 Å, 0 to 1 S at 1.44–1.53 Å
Volume 1008.2 Å³ per formula unit, formation energy −2.637 eV/atom